# Relaxed crystal structures (computed, machine-learned potential, ±0.05 eV per atom)

### Sr3InN3
Space group P6_3/m (No. 176), 14 atoms in the conventional cell
Cell: a = 7.762 Å, c = 5.417 Å
Sr ×6 at 0.9309 0.6514 0.2500
In ×2 at 0.6667 0.3333 0.7500
N ×6 at 0.9246 0.6184 0.7500
Volume 141.3 Å³ per formula unit, formation energy -3.72 eV per formula unit
Same arrangement of atoms: Ca3InN3, Ca3TiN3, Sr3CuN3, Sr3ScN3

### Tb3InN
Space group Pm-3m (No. 221), 5 atoms in the conventional cell
Cell: a = 4.805 Å
Tb ×3 at 0.0000 0.0000 0.5000
In ×1 at 0.5000 0.5000 0.5000
N ×1 at 0.0000 0.0000 0.0000
Volume 110.9 Å³ per formula unit, formation energy -5.47 eV per formula unit
Same arrangement of atoms: Cu3RuN, Sc3AlC, PdFe3N, Cr3RhN

### In4Te3N2
Space group Pnma (No. 62), 36 atoms in the conventional cell
Cell: a = 6.720 Å, b = 11.984 Å, c = 11.340 Å
In ×4 at 0.7328 0.2500 0.9429
In ×4 at 0.8651 0.2500 0.3898
In ×8 at 0.6413 0.5207 0.1057
Te ×4 at 0.9671 0.2500 0.1516
Te ×8 at 0.5510 0.5584 0.3458
N ×8 at 0.4780 0.6247 0.9847
Volume 228.3 Å³ per formula unit, formation energy -0.57 eV per formula unit

### InTi3N
Space group Pm-3m (No. 221), 5 atoms in the conventional cell
Cell: a = 4.174 Å
Ti ×3 at 0.5000 0.0000 0.0000
In ×1 at 0.5000 0.5000 0.5000
N ×1 at 0.0000 0.0000 0.0000
Volume 72.7 Å³ per formula unit, formation energy -4.70 eV per formula unit
Same arrangement of atoms: Yb3PbC, Pt3InC, TlCa3N, Pr3AlN

### Tm3InN
Space group Pm-3m (No. 221), 5 atoms in the conventional cell
Cell: a = 4.700 Å
Tm ×3 at 0.0000 0.0000 0.5000
In ×1 at 0.5000 0.5000 0.5000
N ×1 at 0.0000 0.0000 0.0000
Volume 103.8 Å³ per formula unit, formation energy -5.64 eV per formula unit
Same arrangement of atoms: Mn3PtN, Ti3SnH, Pt3SnC, Sc3AlC

### NaIn3
Space group P6_3/mmc (No. 194), 8 atoms in the conventional cell
Cell: a = 6.593 Å, c = 5.271 Å
Na ×2 at 0.3333 0.6667 0.7500
In ×6 at 0.1647 0.3294 0.2500
Volume 99.2 Å³ per formula unit, formation energy -0.38 eV per formula unit
Same arrangement of atoms: MgIn3, Eu3Er, K3Sr, TlIn3

### Na2In
Space group C222_1 (No. 20), 48 atoms in the conventional cell
Cell: a = 8.780 Å, b = 13.646 Å, c = 11.569 Å
Na ×4 at 0.0000 0.4344 0.2500
Na ×4 at 0.0897 0.0000 0.5000
Na ×8 at 0.1958 0.1984 0.6697
Na ×8 at 0.7731 0.8780 0.4575
Na ×8 at 0.9118 0.6379 0.4177
In ×8 at 0.0418 0.2127 0.3778
In ×8 at 0.1749 0.9473 0.7754
Volume 86.6 Å³ per formula unit, formation energy -0.36 eV per formula unit

### Na3In
Space group I4/mmm (No. 139), 8 atoms in the conventional cell
Cell: a = 4.865 Å, c = 9.777 Å
Na ×4 at 0.0000 0.5000 0.2500
Na ×2 at 0.5000 0.5000 0.0000
In ×2 at 0.0000 0.0000 0.0000
Volume 115.7 Å³ per formula unit, formation energy -0.18 eV per formula unit
Same arrangement of atoms: YbHo3, Ag3P, Mg3Zn, MgHf3